## M2Fe2Se2O3, M = La, Ce, Pr, Nd and Sm, space group I4/mmm (No. 139) (computed, from a machine-learned potential, ±0.03 eV/atom)

| compound | a (Å) | c (Å) | volume per formula unit (Å³) | M–O distance (Å) | formation energy from the elements (eV/atom) |
| --- | --- | --- | --- | --- | --- |
| La2Fe2Se2O3 | 4.058 | 18.595 | 153.1 | 2.37 | -2.324 |
| Ce2Fe2Se2O3 | 4.023 | 18.384 | 148.8 | 2.34 | -2.322 |
| Pr2Fe2Se2O3 | 4.013 | 18.319 | 147.5 | 2.33 | -2.297 |
| Nd2Fe2Se2O3 | 3.997 | 18.309 | 146.3 | 2.32 | -2.293 |
| Sm2Fe2Se2O3 | 3.970 | 18.297 | 144.2 | 2.29 | -2.270 |

## A2FeAl3, A = Ce, Tb, Dy, Ho and Lu, space group R-3m (No. 166) (±0.05 eV per atom)

compound  a (Å)  c (Å)   volume per formula unit (Å³)  A–Al distance (Å)  formation energy from the elements (eV per formula unit)
Ce2FeAl3  5.584  13.482  121.3                         3.23               −2.44
Tb2FeAl3  5.513  13.139  115.3                         3.16               −2.63
Dy2FeAl3  5.489  13.102  114.0                         3.15               −2.70
Ho2FeAl3  5.472  13.060  112.9                         3.13               −2.74
Lu2FeAl3  5.413  12.931  109.4                         3.10               −2.64